## Relaxed crystal structures (calculated, ±1.2 kcal/mol per atom)

Ba2Sb4P2O17
Space group Pnma (No. 62), 100 atoms in the conventional cell
Cell: a = 20.861 Å, b = 7.170 Å, c = 9.492 Å
Ba ×4 at 0.6733 0.7500 0.8118; neighbours 11 O at 2.71–3.41 Å
Ba ×4 at 0.4705 0.7500 0.6524; neighbours 10 O at 2.53–3.40 Å
Sb ×8 at 0.6586 0.5006 0.1708; neighbours 6 O at 1.92–2.07 Å
Sb ×4 at 0.7774 0.7500 0.3660; neighbours 6 O at 1.93–2.01 Å
Sb ×4 at 0.5000 0.5000 0.0000; neighbours 6 O at 1.93–2.00 Å
P ×4 at 0.9270 0.7500 0.2525; neighbours 4 O at 1.49–1.55 Å
P ×4 at 0.1306 0.7500 0.0478; neighbours 4 O at 1.50–1.56 Å
O ×4 at 0.6468 0.2500 0.7363; neighbours 1 P at 1.55 Å, 1 Sb at 2.00 Å
O ×8 at 0.1852 0.4456 0.5209; neighbours 2 Sb at 1.93 Å, 1 Ba at 2.71 Å
O ×4 at 0.3469 0.2500 0.9014; neighbours 2 Sb at 1.92 Å, 1 Ba at 2.75 Å
O ×8 at 0.2564 0.0470 0.7490; neighbours 2 Sb at 1.95 Å, 1 Ba at 2.81 Å
O ×8 at 0.0555 0.4283 0.6631; neighbours 1 P at 1.55 Å, 1 Sb at 2.00 Å, 2 Ba at 3.38–3.40 Å
O ×8 at 0.6187 0.5736 0.3623; neighbours 1 P at 1.55 Å, 1 Sb at 2.07 Å, 1 Ba at 2.98 Å
O ×4 at 0.4695 0.2500 0.0455; neighbours 2 Sb at 1.95 Å, 2 Ba at 3.13–3.27 Å
O ×4 at 0.6657 0.2500 0.2482; neighbours 2 Sb at 1.95 Å, 2 Ba at 2.99–3.41 Å
O ×4 at 0.9593 0.7500 0.1131; neighbours 1 P at 1.49 Å, 1 Ba at 2.53 Å
O ×4 at 0.4084 0.2500 0.4156; neighbours 1 P at 1.50 Å, 2 Ba at 2.61–2.75 Å
O ×8 at 0.9315 0.9545 0.6314; neighbours 2 Sb at 1.93–1.94 Å, 1 Ba at 2.65 Å
O ×4 at 0.2023 0.7500 0.0021; neighbours 1 P at 1.56 Å, 1 Sb at 2.01 Å, 1 Ba at 3.04 Å
Volume 354.9 Å³ per formula unit, formation energy -1313 kcal/mol

AlPO6
Space group Pbca (No. 61), 64 atoms in the conventional cell
Cell: a = 8.492 Å, b = 9.375 Å, c = 9.651 Å
Al ×8 at 0.3638 0.6853 0.1179; neighbours 6 O at 1.78–2.18 Å
P ×8 at 0.0416 0.8579 0.1613; neighbours 4 O at 1.52 Å
O ×8 at 0.4602 0.5209 0.1673; neighbours 1 P at 1.53 Å, 1 Al at 1.81 Å
O ×8 at 0.2029 0.8089 0.1112; neighbours 1 P at 1.52 Å, 1 Al at 1.79 Å
O ×8 at 0.4131 0.8063 0.4383; neighbours 1 P at 1.53 Å, 1 Al at 1.79 Å
O ×8 at 0.1697 0.5529 0.0454; neighbours 1 Al at 2.18 Å
O ×8 at 0.2740 0.6171 0.3162; neighbours 1 Al at 2.16 Å
O ×8 at 0.0070 0.7985 0.3043; neighbours 1 P at 1.52 Å, 1 Al at 1.78 Å
Volume 96.0 Å³ per formula unit, formation energy -291 kcal/mol

PrEr3
Space group Pm-3m (No. 221), 4 atoms in the conventional cell
Cell: a = 4.977 Å
Pr ×1 at 0.0000 0.0000 0.0000; neighbours 12 Er at 3.52 Å, 6 Pr at 4.98 Å
Er ×3 at 0.0000 0.5000 0.5000; neighbours 8 Er at 3.52 Å, 4 Pr at 3.52 Å
Volume 123.3 Å³ per formula unit, formation energy 3 kcal/mol
Same arrangement of atoms: TmAl3, Yb3Pa, HoTl3, TmRu3